# Relaxed crystal structure (calculated, ±5 kJ/mol per atom)

### LiNi2Si
Space group Fm-3m (No. 225), 16 atoms in the conventional cell
Cell: a = 5.522 Å
Li ×4 at 0.0000 0.0000 0.0000
Si ×4 at 0.0000 0.0000 0.5000
Ni ×8 at 0.7500 0.7500 0.7500
Volume 42.1 Å³ per formula unit, formation energy -183 kJ/mol